Relaxed crystal structures (calculated, machine-learned potential, ±5 kJ/mol per atom)

### GdRh2Cd
Space group Fm-3m (No. 225), 16 atoms in the conventional cell
Cell: a = 6.580 Å
Gd ×4 at 0.0000 0.5000 0.5000; neighbours 8 Rh at 2.85 Å, 6 Cd at 3.29 Å, 12 Gd at 4.65 Å
Cd ×4 at 0.5000 0.5000 0.5000; neighbours 8 Rh at 2.85 Å, 6 Gd at 3.29 Å
Rh ×8 at 0.7500 0.7500 0.2500; neighbours 4 Gd at 2.85 Å, 4 Cd at 2.85 Å, 6 Rh at 3.29 Å
Volume 71.2 Å³ per formula unit, formation energy -210 kJ/mol

### ScAuO2
Space group P6_3/mmc (No. 194), 8 atoms in the conventional cell
Cell: a = 3.222 Å, c = 12.108 Å
Sc ×2 at 0.0000 0.0000 0.0000; neighbours 6 O at 2.11 Å
Au ×2 at 0.6667 0.3333 0.7500; neighbours 2 O at 2.03 Å
O ×4 at 0.3333 0.6667 0.4178; neighbours 1 Au at 2.03 Å, 3 Sc at 2.11 Å
Volume 54.4 Å³ per formula unit, formation energy -949 kJ/mol

### Li3Mn4P8O28
Space group P1 (No. 1), 86 atoms in the conventional cell
Cell: a = 9.473 Å, b = 9.475 Å, c = 10.813 Å, α = 80.75 °, β = 89.78 °, γ = 89.63 °
Li: neighbours 3 to 5 O at 1.77–2.35 Å
Mn: neighbours 6 O at 1.83–2.61 Å
P: neighbours 4 O at 1.45–1.63 Å
O: neighbours 1 to 2 P at 1.45–1.63 Å, 0 to 2 Li at 1.77–2.35 Å, 0 to 2 Mn at 1.83–2.61 Å
Volume 479.0 Å³ per formula unit, formation energy -9640 kJ/mol

### Na3SbBr6
Space group Fm-3m (No. 225), 40 atoms in the conventional cell
Cell: a = 11.077 Å
Na ×8 at 0.2500 0.7500 0.7500
Na ×4 at 0.0000 0.0000 0.0000; neighbours 6 Br at 2.79 Å
Sb ×4 at 0.5000 0.5000 0.5000; neighbours 6 Br at 2.75 Å
Br ×24 at 0.7481 0.0000 0.0000; neighbours 1 Sb at 2.75 Å, 1 Na at 2.79 Å
Volume 339.8 Å³ per formula unit, formation energy -1112 kJ/mol